## Crystal structures (calculated, ±0.05 eV/atom)

### Tb4RhIn
Space group F-43m (No. 216), 96 atoms in the conventional cell
Cell: a = 13.562 Å
Tb ×24 at 0.0000 0.8085 0.5000; neighbours 2 Rh at 2.80 Å, 2 In at 3.45 Å, 10 Tb at 3.58–3.67 Å
Tb ×16 at 0.3498 0.8498 0.3498; neighbours 3 Rh at 2.83 Å, 3 In at 3.41 Å, 9 Tb at 3.47–3.83 Å
Tb ×24 at 0.7500 0.5628 0.2500; neighbours 2 In at 3.23 Å, 2 Rh at 3.46 Å, 10 Tb at 3.47–3.59 Å
In ×16 at 0.4179 0.9179 0.5821; neighbours 3 In at 3.15 Å, 9 Tb at 3.23–3.45 Å
Rh ×16 at 0.6416 0.6416 0.6416; neighbours 9 Tb at 2.80–3.46 Å
Volume 155.9 Å³ per formula unit, formation energy -0.569 eV/atom
Same arrangement of atoms: MgSm4Ni, Y4IrCd, Tb4IrIn, MgNd4Pt

---

### MnFe4Bi5O15
Space group P1 (No. 1), 50 atoms in the conventional cell
Cell: a = 5.478 Å, b = 5.642 Å, c = 22.927 Å, α = 88.93 °, β = 83.56 °, γ = 61.08 °
Mn ×1 at 0.1252 0.8796 0.8568; neighbours 6 O at 1.92–2.25 Å
Mn ×1 at 0.9489 0.4582 0.6567; neighbours 6 O at 1.91–2.24 Å
Fe ×1 at 0.7386 0.0755 0.4566; neighbours 6 O at 1.94–2.18 Å
Fe ×1 at 0.5235 0.6883 0.2562; neighbours 6 O at 1.94–2.18 Å
Fe ×1 at 0.3089 0.3026 0.0563; neighbours 6 O at 1.94–2.19 Å
Fe ×1 at 0.3520 0.7621 0.5556; neighbours 6 O at 1.93–2.13 Å
Fe ×1 at 0.1343 0.3834 0.3565; neighbours 6 O at 1.94–2.19 Å
Fe ×1 at 0.9197 0.9949 0.1566; neighbours 6 O at 1.94–2.18 Å
Fe ×1 at 0.7168 0.6055 0.9559; neighbours 6 O at 1.94–2.14 Å
Fe ×1 at 0.5420 0.1813 0.7546; neighbours 6 O at 1.93–2.17 Å
Bi ×1 at 0.2361 0.8862 0.7012; neighbours 6 O at 2.21–2.69 Å
Bi ×1 at 0.0101 0.4996 0.5010; neighbours 6 O at 2.20–2.62 Å
Bi ×1 at 0.7939 0.1139 0.3013; neighbours 6 O at 2.20–2.62 Å
Bi ×1 at 0.5803 0.7258 0.1005; neighbours 6 O at 2.20–2.60 Å
Bi ×1 at 0.4109 0.3069 0.9005; neighbours 6 O at 2.21–2.67 Å
Bi ×1 at 0.9705 0.0349 0.0015; neighbours 6 O at 2.20–2.65 Å
Bi ×1 at 0.7927 0.6139 0.8028; neighbours 6 O at 2.20–2.67 Å
Bi ×1 at 0.6129 0.1906 0.6019; neighbours 6 O at 2.20–2.65 Å
Bi ×1 at 0.3961 0.8070 0.4004; neighbours 6 O at 2.20–2.62 Å
Bi ×1 at 0.1822 0.4192 0.2007; neighbours 6 O at 2.20–2.62 Å
O ×1 at 0.6753 0.8051 0.7122; neighbours 1 Fe at 2.10 Å, 1 Mn at 2.13 Å, 2 Bi at 2.26–2.33 Å
O ×1 at 0.5063 0.3758 0.5126; neighbours 2 Fe at 1.94–2.13 Å, 2 Bi at 2.29–2.50 Å
O ×1 at 0.2884 0.9885 0.3121; neighbours 2 Fe at 1.94–2.19 Å, 2 Bi at 2.26–2.49 Å
O ×1 at 0.0722 0.6019 0.1121; neighbours 2 Fe at 1.94–2.18 Å, 2 Bi at 2.27–2.48 Å
O ×1 at 0.8503 0.2246 0.9120; neighbours 1 Mn at 2.12 Å, 1 Fe at 2.14 Å, 2 Bi at 2.27–2.31 Å
O ×1 at 0.9024 0.9537 0.7932; neighbours 1 Mn at 1.92 Å, 1 Fe at 2.05 Å, 2 Bi at 2.27–2.53 Å
O ×1 at 0.7275 0.5339 0.5929; neighbours 1 Mn at 1.91 Å, 1 Fe at 2.10 Å, 2 Bi at 2.31–2.42 Å
O ×1 at 0.5027 0.1542 0.3936; neighbours 2 Fe at 1.95–2.07 Å, 2 Bi at 2.30–2.45 Å
O ×1 at 0.2894 0.7654 0.1930; neighbours 2 Fe at 1.94–2.07 Å, 2 Bi at 2.29–2.45 Å
O ×1 at 0.0732 0.3778 0.9937; neighbours 2 Fe at 1.94–2.03 Å, 2 Bi at 2.26–2.56 Å
O ×1 at 0.2106 0.5660 0.6192; neighbours 1 Mn at 1.93 Å, 1 Fe at 2.11 Å, 2 Bi at 2.20–2.69 Å
O ×1 at 0.9995 0.1891 0.4190; neighbours 2 Fe at 1.95–2.07 Å, 2 Bi at 2.20–2.62 Å
O ×1 at 0.7859 0.8014 0.2192; neighbours 2 Fe at 1.95–2.07 Å, 2 Bi at 2.20–2.62 Å
O ×1 at 0.5703 0.4152 0.0193; neighbours 2 Fe at 1.94–2.10 Å, 2 Bi at 2.20–2.60 Å
O ×1 at 0.3865 0.9867 0.8195; neighbours 1 Mn at 1.92 Å, 1 Fe at 2.17 Å, 2 Bi at 2.20–2.67 Å
O ×1 at 0.1918 0.2924 0.7185; neighbours 1 Mn at 1.96 Å, 1 Fe at 1.98 Å, 2 Bi at 2.22–2.67 Å
O ×1 at 0.0142 0.8793 0.5185; neighbours 2 Fe at 1.93–2.08 Å, 2 Bi at 2.20–2.65 Å
O ×1 at 0.7958 0.4944 0.3190; neighbours 2 Fe at 1.95–2.08 Å, 2 Bi at 2.20–2.62 Å
O ×1 at 0.5811 0.1069 0.1188; neighbours 2 Fe at 1.95–2.08 Å, 2 Bi at 2.20–2.62 Å
O ×1 at 0.3673 0.7136 0.9187; neighbours 1 Mn at 1.96 Å, 1 Fe at 1.99 Å, 2 Bi at 2.23–2.65 Å
O ×1 at 0.7433 0.2767 0.6920; neighbours 1 Fe at 1.94 Å, 1 Mn at 1.96 Å, 2 Bi at 2.39–2.56 Å
O ×1 at 0.5701 0.8434 0.4937; neighbours 2 Fe at 1.94–2.06 Å, 2 Bi at 2.27–2.49 Å
O ×1 at 0.3532 0.4573 0.2932; neighbours 2 Fe at 1.95–2.06 Å, 2 Bi at 2.28–2.47 Å
O ×1 at 0.1373 0.0701 0.0930; neighbours 2 Fe at 1.95–2.07 Å, 2 Bi at 2.28–2.43 Å
O ×1 at 0.9211 0.6949 0.8918; neighbours 1 Fe at 1.95 Å, 1 Mn at 1.97 Å, 2 Bi at 2.35–2.54 Å
O ×1 at 0.2419 0.0515 0.6130; neighbours 1 Fe at 1.93 Å, 2 Bi at 2.21–2.50 Å, 1 Mn at 2.24 Å
O ×1 at 0.0198 0.6855 0.4113; neighbours 2 Fe at 1.94–2.18 Å, 2 Bi at 2.30–2.46 Å
O ×1 at 0.8060 0.2966 0.2117; neighbours 2 Fe at 1.94–2.18 Å, 2 Bi at 2.29–2.46 Å
O ×1 at 0.5901 0.9097 0.0111; neighbours 2 Fe at 1.94–2.19 Å, 2 Bi at 2.29–2.49 Å
O ×1 at 0.4175 0.4719 0.8125; neighbours 1 Fe at 1.93 Å, 2 Bi at 2.21–2.53 Å, 1 Mn at 2.25 Å
Volume 307.9 Å³ per formula unit, formation energy -1.472 eV/atom

---

### Li7CoMn4O12
Space group P-1 (No. 2), 24 atoms in the conventional cell
Cell: a = 5.084 Å, b = 5.818 Å, c = 7.438 Å, α = 99.38 °, β = 97.02 °, γ = 109.14 °
Li ×2 at 0.4871 0.5992 0.8489; neighbours 6 O at 2.03–2.48 Å
Li ×2 at 0.4889 0.9068 0.1565; neighbours 6 O at 2.03–2.18 Å
Li ×2 at 0.4981 0.2509 0.5009; neighbours 6 O at 1.98–2.27 Å
Li ×1 at 0.0000 0.5000 0.0000; neighbours 6 O at 2.01–2.13 Å
Mn ×2 at 0.9947 0.6682 0.6724; neighbours 6 O at 1.86–2.20 Å
Mn ×2 at 0.0041 0.1719 0.6741; neighbours 6 O at 1.85–1.99 Å
Co ×1 at 0.0000 0.0000 0.0000; neighbours 6 O at 1.92–1.95 Å
O ×2 at 0.7817 0.3634 0.7340; neighbours 2 Mn at 1.87–1.91 Å, 4 Li at 1.98–2.48 Å
O ×2 at 0.7669 0.7261 0.0929; neighbours 1 Mn at 1.85 Å, 1 Co at 1.93 Å, 4 Li at 2.03–2.13 Å
O ×2 at 0.7873 0.0428 0.4204; neighbours 3 Mn at 1.96–1.99 Å, 3 Li at 2.07–2.27 Å
O ×2 at 0.7633 0.9023 0.7584; neighbours 2 Mn at 1.90–2.14 Å, 1 Co at 1.92 Å, 3 Li at 2.05–2.13 Å
O ×2 at 0.7833 0.2002 0.0913; neighbours 1 Mn at 1.86 Å, 1 Co at 1.95 Å, 4 Li at 2.01–2.12 Å
O ×2 at 0.7625 0.5636 0.4207; neighbours 3 Mn at 1.91–2.20 Å, 3 Li at 2.05–2.12 Å
Volume 201.4 Å³ per formula unit, formation energy -2.101 eV/atom

---

### LiAg2TaNbO6
Space group Pm (No. 6), 11 atoms in the conventional cell
Cell: a = 4.015 Å, b = 7.984 Å, c = 4.017 Å, β = 90.09 °
Li ×1 at 0.0366 0.0000 0.0617; neighbours 4 O at 1.98–2.04 Å
Ta ×1 at 0.5390 0.0000 0.5476; neighbours 6 O at 1.98–2.03 Å
Nb ×1 at 0.5507 0.5000 0.4631; neighbours 6 O at 1.97–2.05 Å
Ag ×2 at 0.0524 0.6951 0.9417; neighbours 6 O at 2.51–2.71 Å
O ×1 at 0.5524 0.5000 0.9732; neighbours 2 Nb at 1.97–2.05 Å, 4 Ag at 2.54 Å
O ×1 at 0.5378 0.0000 0.0412; neighbours 2 Ta at 1.98–2.03 Å, 2 Li at 2.00 Å
O ×2 at 0.5444 0.7529 0.5123; neighbours 1 Ta at 1.98 Å, 1 Nb at 2.03 Å, 2 Ag at 2.66–2.71 Å
O ×1 at 0.0497 0.5000 0.4508; neighbours 2 Nb at 2.00 Å, 4 Ag at 2.51–2.57 Å
O ×1 at 0.0398 0.0000 0.5545; neighbours 2 Li at 1.98–2.04 Å, 2 Ta at 2.00 Å
Volume 128.8 Å³ per formula unit, formation energy -1.979 eV/atom